Crystal structures (calculated, ±1.2 kcal/mol per atom)

Sc3V2Ge4
Space group Pnma (No. 62), 36 atoms in the conventional cell
Cell: a = 6.810 Å, b = 12.983 Å, c = 6.912 Å
Sc ×4 at 0.3256 0.2500 0.5051; neighbours 6 Ge at 2.68–2.77 Å, 4 V at 3.00 Å, 4 Sc at 3.27–3.29 Å
Sc ×8 at 0.4936 0.4074 0.1741; neighbours 7 Ge at 2.77–2.93 Å, 5 V at 3.17–3.69 Å, 6 Sc at 3.27–4.09 Å
V ×8 at 0.8452 0.8760 0.1721; neighbours 6 Ge at 2.54–2.69 Å, 7 Sc at 3.00–3.69 Å, 3 V at 3.27–3.57 Å
Ge ×4 at 0.1945 0.2500 0.1339; neighbours 1 Ge at 2.51 Å, 2 V at 2.69 Å, 6 Sc at 2.69–2.90 Å
Ge ×4 at 0.4519 0.2500 0.8735; neighbours 1 Ge at 2.51 Å, 4 V at 2.55–2.62 Å, 4 Sc at 2.68–2.93 Å
Ge ×8 at 0.3206 0.4623 0.5413; neighbours 3 V at 2.54–2.69 Å, 1 Ge at 2.69 Å, 5 Sc at 2.77–2.89 Å
Volume 152.8 Å³ per formula unit, formation energy -142 kcal/mol

Sc2V3Ge4
Space group Pnma (No. 62), 36 atoms in the conventional cell
Cell: a = 6.610 Å, b = 12.750 Å, c = 6.744 Å
Sc ×8 at 0.0086 0.9071 0.1740; neighbours 7 Ge at 2.69–2.85 Å, 7 V at 3.16–3.63 Å, 4 Sc at 3.34–4.00 Å
V ×4 at 0.6649 0.7500 0.9877; neighbours 6 Ge at 2.57–2.66 Å, 4 V at 2.85–2.92 Å, 4 Sc at 3.21–3.28 Å
V ×8 at 0.8416 0.8734 0.6659; neighbours 6 Ge at 2.49–2.63 Å, 5 V at 2.85–3.49 Å, 5 Sc at 3.16–3.63 Å
Ge ×4 at 0.8091 0.7500 0.3550; neighbours 1 Ge at 2.55 Å, 4 V at 2.58–2.65 Å, 4 Sc at 2.69–2.83 Å
Ge ×4 at 0.0368 0.7500 0.8780; neighbours 6 V at 2.49–2.61 Å, 1 Ge at 2.55 Å, 2 Sc at 2.83 Å
Ge ×8 at 0.8223 0.0422 0.4577; neighbours 4 V at 2.49–2.66 Å, 1 Ge at 2.65 Å, 4 Sc at 2.71–2.85 Å
Volume 142.1 Å³ per formula unit, formation energy -142 kcal/mol